# Crystal structures (computed, ±0.04 eV/atom)

Rb2UCl4O4
Space group P-1 (No. 2), 11 atoms in the conventional cell
Cell: a = 6.631 Å, b = 6.843 Å, c = 7.393 Å, α = 83.03 °, β = 74.97 °, γ = 61.95 °
Rb ×2 at 0.4136 0.3014 0.7630
U ×1 at 0.0000 0.0000 0.0000
Cl ×2 at 0.7598 0.1702 0.3406
Cl ×2 at 0.8398 0.4013 0.8475
O ×2 at 0.7532 0.9767 0.9722
O ×2 at 0.2994 0.1918 0.4093
Volume 285.9 Å³ per formula unit, formation energy -1.597 eV/atom

---

PbLa2Se4
Space group I-42d (No. 122), 28 atoms in the conventional cell
Cell: a = 9.045 Å, c = 9.039 Å
La ×8 at 0.2500 0.3665 0.8750
Pb ×4 at 0.5000 0.5000 0.5000
Se ×16 at 0.1735 0.0752 0.6956
Volume 184.9 Å³ per formula unit, formation energy -1.788 eV/atom
Same arrangement of atoms: Pr2EuSe4, YbNd2S4, EuLu2S4, PbNd2S4